# Mixtures of solids and their lowest-energy products at 0 K (calculated, from a machine-learned potential)

ScCl3 + AlCl3: no products of lower energy found
2 Sb2O5 + 5 Zr ⟶ 4 Sb + 5 ZrO2   -35.89 ± 0.4 eV

---

BiF3 + Ag: no products of lower energy found

3 PbCl2 + 2 Dy → 3 Pb + 2 DyCl3
Formation energies (kcal/mol): PbCl2 -85.7; Dy 0.0; Pb 0.0; DyCl3 -242.0.
ΔE = 3×(0.0) + 2×(-242.0) − 3×(-85.7) − 2×(0.0) ≈ -227 ± 5 kcal/mol

BiF3 + CuF2: no products of lower energy found

SnSe2 + 4 Rb → Sn + 2 Rb2Se
Formation energies (kcal/mol): SnSe2 -30.0; Rb 0.0; Sn 0.0; Rb2Se -86.4.
ΔE = 1×(0.0) + 2×(-86.4) − 1×(-30.0) − 4×(0.0) ≈ -143 ± 6 kcal/mol

14 Bi2Te3 + 21 Pt → 4 Bi4Te3 + 9 PtTe2 + 12 PtBiTe
Formation energies (kcal/mol): Bi2Te3 -19.8609; Pt 0.0000; Bi4Te3 -22.8947; PtTe2 -27.2444; PtBiTe -21.7313.
ΔE = 4×(-22.8947) + 9×(-27.2444) + 12×(-21.7313) − 14×(-19.8609) − 21×(0.0000) ≈ -320 ± 40 kcal/mol

Y2Se3 + Bi: no products of lower energy found

---

Cr2O3 + Co: no products of lower energy found

CdBr2 + IrBr3: no products of lower energy found

SrS + Be: no products of lower energy found

HgSe + 2 Cs -> Hg + Cs2Se
Formation energies (kJ/mol): HgSe −53; Cs 0; Hg 0; Cs2Se −374.
ΔE = 1×(0) + 1×(−374) − 1×(−53) − 2×(0) = −321 ± 15 kJ/mol

Li3N + PmN: no products of lower energy found

YF3 + Ru: no products of lower energy found

TcS2 + ThS2: no products of lower energy found

2 As2S3 + 3 Os -> 2 AsS + OsS2 + 2 OsAsS
Formation energies (kJ/mol): As2S3 −88; Os 0; AsS −33; OsS2 −139; OsAsS −120.
ΔE = 2×(−33) + 1×(−139) + 2×(−120) − 2×(−88) − 3×(0) = −269 ± 40 kJ/mol

NbCl5 + Pt: no products of lower energy found

RuSe2 + Mo -> Ru + MoSe2
Formation energies (kJ/mol): RuSe2 −163; Mo 0; Ru 0; MoSe2 −221.
ΔE = 1×(0) + 1×(−221) − 1×(−163) − 1×(0) = −58 ± 15 kJ/mol